Relaxed crystal structures (computed, from a machine-learned potential, ±0.03 eV per atom)

Cs2KTlF6
Space group Fm-3m (No. 225), 40 atoms in the conventional cell
Cell: a = 9.295 Å
Cs ×8 at 0.2500 0.7500 0.2500; neighbours 12 F at 3.29 Å
K ×4 at 0.5000 0.0000 0.5000; neighbours 6 F at 2.51 Å
Tl ×4 at 0.5000 0.5000 0.5000; neighbours 6 F at 2.14 Å
F ×24 at 0.2699 0.0000 0.0000; neighbours 1 Tl at 2.14 Å, 1 K at 2.51 Å, 4 Cs at 3.29 Å
Volume 200.8 Å³ per formula unit, formation energy -26.58 eV per formula unit

CsK2VF6
Space group Fm-3m (No. 225), 40 atoms in the conventional cell
Cell: a = 9.282 Å
Cs ×4 at 0.0000 0.0000 0.0000; neighbours 6 F at 2.71 Å
K ×8 at 0.7500 0.2500 0.2500; neighbours 12 F at 3.31 Å
V ×4 at 0.5000 0.5000 0.5000; neighbours 6 F at 1.93 Å
F ×24 at 0.0000 0.0000 0.7076; neighbours 1 V at 1.93 Å, 1 Cs at 2.71 Å, 4 K at 3.31 Å
Volume 199.9 Å³ per formula unit, formation energy -30.19 eV per formula unit

CsK2YF6
Space group Fm-3m (No. 225), 40 atoms in the conventional cell
Cell: a = 9.790 Å
Cs ×4 at 0.0000 0.0000 0.0000; neighbours 6 F at 2.75 Å
K ×8 at 0.7500 0.2500 0.7500; neighbours 6 K at 4.89 Å
Y ×4 at 0.0000 0.0000 0.5000; neighbours 6 F at 2.15 Å
F ×24 at 0.7196 0.0000 0.0000; neighbours 1 Y at 2.15 Å, 1 Cs at 2.75 Å
Volume 234.5 Å³ per formula unit, formation energy -34.10 eV per formula unit

Cs3Li2F5
Space group Fmm2 (No. 42), 40 atoms in the conventional cell
Cell: a = 5.765 Å, b = 22.031 Å, c = 5.768 Å
Cs ×4 at 0.5000 0.0000 0.5392; neighbours 6 F at 2.88–3.07 Å
Cs ×8 at 0.5000 0.8630 0.0369; neighbours 9 F at 2.88–3.22 Å
Li ×8 at 0.5000 0.7235 0.0363; neighbours 5 F at 1.85–2.12 Å
F ×4 at 0.5000 0.5000 0.5394; neighbours 6 Cs at 2.88–3.02 Å
F ×8 at 0.5000 0.6394 0.0370; neighbours 1 Li at 1.85 Å, 5 Cs at 2.88–3.07 Å
F ×8 at 0.7500 0.7500 0.7867; neighbours 4 Li at 2.12 Å, 4 Cs at 3.22 Å
Volume 183.1 Å³ per formula unit, formation energy -29.74 eV per formula unit